Relaxed crystal structures (computed, from a machine-learned potential, ±0.05 eV/atom)

### Li9Cr4C8S2O32
Space group P1 (No. 1), 55 atoms in the conventional cell
Cell: a = 9.134 Å, b = 9.139 Å, c = 9.238 Å, α = 117.51 °, β = 93.08 °, γ = 117.97 °
Li ×1 at 0.8864 0.1576 0.4799; neighbours 4 O at 1.90–2.28 Å
Li ×1 at 0.3743 0.2242 0.7998; neighbours 5 O at 1.96–2.29 Å
Li ×1 at 0.8144 0.2401 0.8362; neighbours 5 O at 2.01–2.16 Å
Li ×1 at 0.0906 0.7706 0.5803; neighbours 6 O at 2.05–2.44 Å
Li ×1 at 0.4086 0.2280 0.4056; neighbours 5 O at 2.01–2.21 Å
Li ×1 at 0.6569 0.7210 0.1373; neighbours 4 O at 2.02–2.12 Å
Li ×1 at 0.1312 0.7826 0.1908; neighbours 5 O at 1.92–2.31 Å
Li ×1 at 0.7446 0.6678 0.6690; neighbours 5 O at 1.86–2.47 Å
Li ×1 at 0.6309 0.2937 0.1315; neighbours 5 O at 1.97–2.24 Å
Cr ×1 at 0.2350 0.9940 0.9912; neighbours 6 O at 2.04–2.49 Å
Cr ×1 at 0.2479 0.5030 0.9922; neighbours 6 O at 1.95–1.98 Å
Cr ×1 at 0.7541 0.0086 0.0022; neighbours 6 O at 1.96–2.00 Å
Cr ×1 at 0.2527 0.5066 0.4969; neighbours 6 O at 1.95–2.00 Å
C ×1 at 0.0998 0.5863 0.7712; neighbours 3 O at 1.27–1.29 Å
C ×1 at 0.0449 0.0740 0.2307; neighbours 3 O at 1.27–1.29 Å
C ×1 at 0.4811 0.5792 0.7912; neighbours 3 O at 1.28 Å
C ×1 at 0.4778 0.9317 0.1669; neighbours 3 O at 1.26–1.30 Å
C ×1 at 0.0232 0.4376 0.2048; neighbours 3 O at 1.27–1.30 Å
C ×1 at 0.0233 0.0791 0.8233; neighbours 3 O at 1.26–1.30 Å
C ×1 at 0.4590 0.9388 0.7743; neighbours 3 O at 1.27–1.29 Å
C ×1 at 0.3892 0.4126 0.2105; neighbours 3 O at 1.26–1.29 Å
S ×1 at 0.8577 0.7404 0.3669; neighbours 4 O at 1.46 Å
S ×1 at 0.6295 0.2718 0.6447; neighbours 4 O at 1.47 Å
O ×1 at 0.8255 0.6851 0.4931; neighbours 1 S at 1.46 Å, 2 Li at 1.86–2.14 Å
O ×1 at 0.8267 0.8946 0.3984; neighbours 1 S at 1.47 Å, 2 Li at 1.92–2.12 Å
O ×1 at 0.7351 0.5662 0.1901; neighbours 1 S at 1.48 Å, 2 Li at 1.97–2.07 Å
O ×1 at 0.1339 0.0405 0.7755; neighbours 1 C at 1.26 Å, 2 Li at 1.96–2.10 Å, 1 Cr at 2.44 Å
O ×1 at 0.0419 0.8081 0.3783; neighbours 1 S at 1.47 Å, 2 Li at 1.92–2.11 Å
O ×1 at 0.9001 0.0658 0.2090; neighbours 1 C at 1.29 Å, 1 Cr at 1.96 Å, 1 Li at 2.28 Å
O ×1 at 0.3699 0.4102 0.0696; neighbours 1 C at 1.29 Å, 1 Cr at 1.96 Å, 1 Li at 2.29 Å
O ×1 at 0.0583 0.9377 0.1177; neighbours 1 C at 1.27 Å, 1 Cr at 2.05 Å, 1 Li at 2.15 Å
O ×1 at 0.0980 0.4515 0.6342; neighbours 1 C at 1.29 Å, 1 Cr at 1.99 Å, 1 Li at 2.07 Å
O ×1 at 0.3595 0.4528 0.8119; neighbours 1 C at 1.28 Å, 1 Cr at 1.98 Å, 1 Li at 2.11 Å
O ×1 at 0.9021 0.9664 0.8592; neighbours 1 C at 1.30 Å, 1 Cr at 1.98 Å, 1 Li at 2.05 Å
O ×1 at 0.0791 0.7141 0.7713; neighbours 1 C at 1.27 Å, 1 Cr at 2.04 Å, 1 Li at 2.05 Å
O ×1 at 0.1751 0.2228 0.3731; neighbours 1 C at 1.29 Å, 1 Cr at 2.00 Å, 1 Li at 2.11 Å
O ×1 at 0.4653 0.7734 0.1388; neighbours 1 C at 1.29 Å, 1 Cr at 1.98 Å, 1 Li at 2.02 Å
O ×1 at 0.8694 0.2936 0.0845; neighbours 1 C at 1.30 Å, 1 Cr at 2.00 Å, 2 Li at 2.09–2.24 Å
O ×1 at 0.0502 0.4624 0.3528; neighbours 1 C at 1.27 Å, 1 Cr at 1.97 Å, 1 Li at 2.44 Å
O ×1 at 0.4603 0.5640 0.6461; neighbours 1 C at 1.28 Å, 1 Cr at 1.97 Å, 1 Li at 2.27 Å
O ×1 at 0.6319 0.7205 0.9138; neighbours 1 C at 1.29 Å, 1 Cr at 2.00 Å, 2 Li at 2.06–2.47 Å
O ×1 at 0.0303 0.2319 0.8427; neighbours 1 C at 1.29 Å, 1 Cr at 1.98 Å, 1 Li at 2.01 Å
O ×1 at 0.4097 0.2804 0.2055; neighbours 1 C at 1.29 Å, 1 Cr at 2.07 Å, 2 Li at 2.11–2.13 Å
O ×1 at 0.3306 0.7889 0.6340; neighbours 1 C at 1.27 Å, 1 Cr at 1.98 Å, 1 Li at 2.13 Å
O ×1 at 0.6038 0.0503 0.1394; neighbours 1 C at 1.30 Å, 1 Cr at 1.97 Å, 1 Li at 2.16 Å
O ×1 at 0.1415 0.5545 0.1736; neighbours 1 C at 1.28 Å, 1 Cr at 1.96 Å, 1 Li at 2.06 Å
O ×1 at 0.3868 0.5400 0.3449; neighbours 1 C at 1.26 Å, 1 Cr at 1.95 Å
O ×1 at 0.4364 0.0676 0.8903; neighbours 1 C at 1.29 Å, 2 Li at 2.07–2.21 Å, 1 Cr at 2.08 Å
O ×1 at 0.1269 0.5959 0.9143; neighbours 1 C at 1.29 Å, 1 Cr at 1.95 Å, 1 Li at 2.31 Å
O ×1 at 0.6109 0.9647 0.8006; neighbours 1 C at 1.28 Å, 1 Cr at 1.97 Å, 1 Li at 2.16 Å
O ×1 at 0.4352 0.1421 0.5884; neighbours 1 S at 1.48 Å, 2 Li at 1.96–2.21 Å
O ×1 at 0.3678 0.9710 0.2157; neighbours 1 C at 1.26 Å, 2 Li at 1.94–2.01 Å, 1 Cr at 2.49 Å
O ×1 at 0.7086 0.1564 0.5772; neighbours 1 S at 1.48 Å, 2 Li at 1.90–2.15 Å
O ×1 at 0.7032 0.3868 0.8357; neighbours 1 S at 1.47 Å, 1 Li at 2.03 Å
O ×1 at 0.6668 0.3984 0.5765; neighbours 1 S at 1.48 Å, 2 Li at 1.91–2.09 Å
Volume 566.9 Å³ per formula unit, formation energy -1.919 eV/atom

### Li4Cr2C4SO16
Space group P1 (No. 1), 108 atoms in the conventional cell
Cell: a = 9.219 Å, b = 9.341 Å, c = 15.976 Å, α = 74.57 °, β = 73.39 °, γ = 60.76 °
Li: neighbours 4 to 6 O at 1.87–2.48 Å
Cr: neighbours 6 O at 1.92–2.01 Å
C: neighbours 3 O at 1.26–1.29 Å
S: neighbours 4 O at 1.45–1.49 Å
O: neighbours 0 to 1 S at 1.45–1.49 Å, 0 to 3 Li at 1.87–2.48 Å, 0 to 1 C at 1.26–1.29 Å, 0 to 1 Cr at 1.92–2.01 Å
Volume 284.3 Å³ per formula unit, formation energy -1.911 eV/atom

### Li3CrSiCO7
Space group P2_1/m (No. 11), 26 atoms in the conventional cell
Cell: a = 4.931 Å, b = 6.336 Å, c = 8.165 Å, β = 94.94 °
Li ×2 at 0.7188 0.2500 0.1085; neighbours 4 O at 1.92–2.03 Å
Li ×4 at 0.2566 0.0307 0.2885; neighbours 5 O at 2.04–2.41 Å
Cr ×2 at 0.6982 0.7500 0.3213; neighbours 6 O at 1.93–2.09 Å
Si ×2 at 0.7813 0.2500 0.4206; neighbours 4 O at 1.61–1.64 Å
C ×2 at 0.8069 0.7500 0.0336; neighbours 3 O at 1.27–1.29 Å
O ×2 at 0.1294 0.2500 0.1136; neighbours 1 C at 1.27 Å, 3 Li at 2.02–2.05 Å
O ×2 at 0.5585 0.7500 0.0718; neighbours 1 C at 1.29 Å, 1 Li at 1.92 Å, 1 Cr at 2.09 Å
O ×2 at 0.9896 0.7500 0.1564; neighbours 1 C at 1.29 Å, 1 Cr at 2.05 Å, 2 Li at 2.41 Å
O ×2 at 0.1136 0.2500 0.4551; neighbours 1 Si at 1.64 Å, 1 Cr at 1.98 Å, 2 Li at 2.11 Å
O ×2 at 0.3432 0.7500 0.4037; neighbours 1 Si at 1.61 Å, 1 Cr at 1.93 Å, 2 Li at 2.04 Å
O ×4 at 0.6775 0.0548 0.3023; neighbours 1 Si at 1.63 Å, 1 Cr at 1.94 Å, 2 Li at 2.03–2.07 Å
Volume 127.1 Å³ per formula unit, formation energy -2.413 eV/atom

### Mg14CrC
Space group Pm (No. 6), 16 atoms in the conventional cell
Cell: a = 6.288 Å, b = 8.660 Å, c = 6.299 Å, β = 103.33 °
Mg ×1 at 0.4420 0.0000 0.1416; neighbours 11 Mg at 3.06–3.51 Å
Mg ×1 at 0.9060 0.0000 0.5368; neighbours 11 Mg at 3.03–3.37 Å
Mg ×1 at 0.3521 0.5000 0.6051; neighbours 1 C at 2.40 Å, 8 Mg at 2.83–3.01 Å, 2 Cr at 2.95–3.35 Å
Mg ×1 at 0.4450 0.0000 0.6445; neighbours 11 Mg at 3.05–3.49 Å
Mg ×1 at 0.8976 0.5000 0.1418; neighbours 1 C at 2.40 Å, 8 Mg at 2.81–3.05 Å, 2 Cr at 2.91–3.38 Å
Mg ×1 at 0.8895 0.0000 0.0140; neighbours 11 Mg at 3.03–3.38 Å
Mg ×2 at 0.0518 0.3147 0.8160; neighbours 1 C at 2.50 Å, 10 Mg at 2.89–3.38 Å, 1 Cr at 2.93 Å
Mg ×2 at 0.6774 0.3204 0.4495; neighbours 1 C at 2.45 Å, 11 Mg at 2.89–3.51 Å, 1 Cr at 2.91 Å
Mg ×2 at 0.1657 0.2307 0.3294; neighbours 10 Mg at 2.96–3.42 Å, 1 Cr at 3.01 Å
Mg ×2 at 0.5885 0.2891 0.9149; neighbours 1 C at 2.38 Å, 9 Mg at 2.81–3.29 Å, 1 Cr at 2.89 Å
Cr ×1 at 0.3586 0.5000 0.1377; neighbours 12 Mg at 2.89–3.38 Å
C ×1 at 0.7386 0.5000 0.7572; neighbours 8 Mg at 2.38–2.50 Å
Volume 333.8 Å³ per formula unit, formation energy 0.198 eV/atom

### Mg6CrCO8
Space group Amm2 (No. 38), 32 atoms in the conventional cell
Cell: a = 8.840 Å, b = 5.903 Å, c = 5.867 Å
Mg ×2 at 0.0000 0.0000 0.4940; neighbours 6 O at 2.08–2.29 Å
Mg ×2 at 0.5000 0.0000 0.4834; neighbours 6 O at 2.11–2.23 Å
Mg ×8 at 0.2433 0.2494 0.7449; neighbours 6 O at 2.08–2.34 Å
Cr ×2 at 0.0000 0.0000 0.9949; neighbours 6 O at 2.02–2.08 Å
C ×2 at 0.5000 0.0000 0.9526; neighbours 2 O at 1.35 Å
O ×4 at 0.2289 0.0000 0.9957; neighbours 1 Cr at 2.02 Å, 4 Mg at 2.08 Å
O ×4 at 0.2593 0.0000 0.4931; neighbours 6 Mg at 2.08–2.29 Å
O ×4 at 0.0000 0.2495 0.7444; neighbours 4 Mg at 2.08–2.15 Å, 2 Cr at 2.08 Å
O ×4 at 0.5000 0.1840 0.8146; neighbours 1 C at 1.35 Å, 4 Mg at 2.11–2.34 Å
Volume 153.1 Å³ per formula unit, formation energy -2.440 eV/atom

### Mg6CrCO8
Space group Amm2 (No. 38), 32 atoms in the conventional cell
Cell: a = 9.285 Å, b = 5.931 Å, c = 5.716 Å
Mg ×2 at 0.5000 0.0000 0.9911; neighbours 6 O at 2.06–2.26 Å
Mg ×2 at 0.5000 0.0000 0.4939; neighbours 6 O at 2.04–2.06 Å
Mg ×8 at 0.7289 0.2532 0.7427; neighbours 5 O at 2.06–2.13 Å
Cr ×2 at 0.0000 0.0000 0.8951; neighbours 4 O at 1.93–2.45 Å
C ×2 at 0.0000 0.0000 0.4867; neighbours 2 O at 1.30 Å
O ×4 at 0.7433 0.0000 0.9907; neighbours 5 Mg at 2.06–2.26 Å, 1 Cr at 2.45 Å
O ×4 at 0.7193 0.0000 0.4949; neighbours 5 Mg at 2.04–2.07 Å
O ×4 at 0.0000 0.8227 0.3528; neighbours 1 C at 1.30 Å, 1 Cr at 1.93 Å
O ×4 at 0.5000 0.2512 0.7425; neighbours 6 Mg at 2.06–2.13 Å
Volume 157.4 Å³ per formula unit, formation energy -2.472 eV/atom

### Mg14CrCO16
Space group Pm (No. 6), 32 atoms in the conventional cell
Cell: a = 4.139 Å, b = 8.733 Å, c = 8.354 Å, β = 90.52 °
Mg ×1 at 0.0064 0.5000 0.9976; neighbours 6 O at 1.94–2.30 Å
Mg ×1 at 0.0020 0.0000 0.5065; neighbours 6 O at 1.98–2.18 Å
Mg ×2 at 0.5043 0.2570 0.0014; neighbours 6 O at 2.07–2.24 Å
Mg ×2 at 0.5018 0.2395 0.5009; neighbours 6 O at 2.07–2.37 Å
Mg ×1 at 0.5052 0.0000 0.2513; neighbours 6 O at 2.07–2.20 Å
Mg ×1 at 0.5200 0.5000 0.2517; neighbours 6 O at 2.01–2.17 Å
Mg ×1 at 0.5021 0.0000 0.7510; neighbours 6 O at 2.07–2.23 Å
Mg ×1 at 0.4966 0.5000 0.7478; neighbours 6 O at 2.07–2.30 Å
Mg ×2 at 0.0056 0.2377 0.2543; neighbours 6 O at 2.04–2.30 Å
Mg ×2 at 0.0009 0.2638 0.7439; neighbours 6 O at 2.07–2.31 Å
Cr ×1 at 0.0039 0.0000 0.9973; neighbours 6 O at 2.02–2.33 Å
C ×1 at 0.0340 0.5000 0.4430; neighbours 2 O at 1.31–1.43 Å
O ×1 at 0.0053 0.0000 0.2454; neighbours 5 Mg at 2.07–2.18 Å, 1 Cr at 2.07 Å
O ×1 at 0.0179 0.5000 0.2724; neighbours 1 C at 1.43 Å, 5 Mg at 2.07–2.30 Å
O ×1 at 0.0021 0.0000 0.7550; neighbours 1 Cr at 2.02 Å, 5 Mg at 2.07–2.31 Å
O ×1 at 0.9965 0.5000 0.7659; neighbours 5 Mg at 1.94–2.08 Å
O ×2 at 0.5069 0.2519 0.2536; neighbours 6 Mg at 2.07–2.20 Å
O ×2 at 0.5014 0.2553 0.7485; neighbours 6 Mg at 2.07–2.23 Å
O ×1 at 0.5040 0.0000 0.0007; neighbours 2 Cr at 2.07 Å, 4 Mg at 2.09–2.24 Å
O ×1 at 0.5067 0.5000 0.0115; neighbours 6 Mg at 2.01–2.20 Å
O ×1 at 0.5019 0.0000 0.5009; neighbours 6 Mg at 2.07–2.09 Å
O ×1 at 0.3424 0.5000 0.4824; neighbours 1 C at 1.31 Å, 4 Mg at 2.07–2.37 Å
O ×2 at 0.0045 0.2668 0.0087; neighbours 5 Mg at 2.04–2.21 Å, 1 Cr at 2.33 Å
O ×2 at 0.0010 0.2264 0.4986; neighbours 5 Mg at 1.98–2.08 Å
Volume 301.9 Å³ per formula unit, formation energy -2.757 eV/atom

### NaMnCrC6N6
Space group F-43m (No. 216), 60 atoms in the conventional cell
Cell: a = 10.309 Å
Na ×4 at 0.5000 0.0000 0.0000
Mn ×4 at 0.7500 0.2500 0.7500; neighbours 6 N at 1.95 Å
Cr ×4 at 0.7500 0.2500 0.2500; neighbours 6 C at 2.04 Å
C ×24 at 0.2500 0.9481 0.2500; neighbours 1 N at 1.16 Å, 1 Cr at 2.04 Å
N ×24 at 0.2500 0.0610 0.2500; neighbours 1 C at 1.16 Å, 1 Mn at 1.95 Å
Volume 273.9 Å³ per formula unit, formation energy 0.132 eV/atom